## Crystal structures (computed, ±0.07 eV/atom)

### Pu3Sc
Space group I4/mmm (No. 139), 8 atoms in the conventional cell
Cell: a = 4.656 Å, c = 9.303 Å
Pu ×4; neighbours 14 Pu at 3.29–4.66 Å, 4 Sc at 3.29 Å
Pu ×2; neighbours 12 Pu at 3.29–4.66 Å, 4 Sc at 3.29 Å
Sc ×2; neighbours 12 Pu at 3.29 Å
Volume 100.9 Å³ per formula unit, formation energy 0.009 eV/atom
Same arrangement of atoms: MgNp3, Ac3Zr, Ce3Hf, Ce3Cr

### LaH8P3O7
Space group P-1 (No. 2), 38 atoms in the conventional cell
Cell: a = 7.152 Å, b = 7.976 Å, c = 8.722 Å, α = 109.74 °, β = 97.33 °, γ = 105.23 °
La ×2; neighbours 8 O at 2.44–2.59 Å
P ×2; neighbours 2 H at 1.40 Å, 2 O at 1.50 Å
P ×2; neighbours 2 H at 1.40 Å, 2 O at 1.50 Å
P ×2; neighbours 2 H at 1.40 Å, 2 O at 1.51 Å
H ×2; neighbours 1 P at 1.40 Å
H ×2; neighbours 1 P at 1.40 Å
H ×2; neighbours 1 P at 1.41 Å
H ×2; neighbours 1 P at 1.40 Å
H ×2; neighbours 1 P at 1.40 Å
H ×2; neighbours 1 P at 1.40 Å
H ×2; neighbours 1 O at 0.97 Å
H ×2; neighbours 1 O at 0.98 Å
O ×2; neighbours 1 P at 1.52 Å, 2 La at 2.57–2.59 Å
O ×2; neighbours 1 P at 1.50 Å, 1 La at 2.44 Å
O ×2; neighbours 1 P at 1.50 Å, 1 La at 2.45 Å
O ×2; neighbours 1 P at 1.51 Å, 1 La at 2.44 Å
O ×2; neighbours 1 P at 1.51 Å, 1 La at 2.53 Å
O ×2; neighbours 1 P at 1.51 Å, 1 La at 2.51 Å
O ×2; neighbours 2 H at 0.97 Å, 1 La at 2.52 Å
Volume 219.4 Å³ per formula unit, formation energy -1.572 eV/atom

### CuHoSe2
Space group P3m1 (No. 156), 4 atoms in the conventional cell
Cell: a = 4.065 Å, c = 6.370 Å
Ho ×1; neighbours 6 Se at 2.78–2.90 Å
Cu ×1; neighbours 4 Se at 2.42–2.47 Å
Se ×1; neighbours 1 Cu at 2.42 Å, 3 Ho at 2.78 Å
Se ×1; neighbours 3 Cu at 2.47 Å, 3 Ho at 2.90 Å
Volume 91.1 Å³ per formula unit, formation energy -1.460 eV/atom
Same arrangement of atoms: CuYbSe2

### CsSmGeSe4
Space group P2_12_12_1 (No. 19), 28 atoms in the conventional cell
Cell: a = 6.702 Å, b = 7.031 Å, c = 18.160 Å
Cs ×4; neighbours 10 Se at 3.48–4.63 Å
Sm ×4; neighbours 7 Se at 2.94–3.09 Å
Ge ×4; neighbours 4 Se at 2.32–2.35 Å
Se ×4; neighbours 1 Ge at 2.32 Å, 1 Sm at 2.97 Å, 4 Cs at 3.58–4.37 Å
Se ×4; neighbours 1 Ge at 2.35 Å, 2 Sm at 3.01–3.04 Å, 3 Cs at 3.69–4.63 Å
Se ×4; neighbours 1 Ge at 2.35 Å, 2 Sm at 2.97–2.99 Å, 2 Cs at 3.78–3.82 Å
Se ×4; neighbours 1 Ge at 2.34 Å, 2 Sm at 2.94–3.09 Å, 1 Cs at 3.48 Å
Volume 214.0 Å³ per formula unit, formation energy -1.361 eV/atom

### Sm3Ag4Sn4
Space group Immm (No. 71), 22 atoms in the conventional cell
Cell: a = 4.574 Å, b = 7.300 Å, c = 15.218 Å
Sm ×4; neighbours 6 Ag at 3.25–3.37 Å, 8 Sn at 3.29–3.88 Å, 5 Sm at 3.93–4.57 Å
Sm ×2; neighbours 6 Sn at 3.20–3.28 Å, 8 Ag at 3.74 Å, 6 Sm at 4.15–4.57 Å
Ag ×8; neighbours 4 Sn at 2.72–2.82 Å, 3 Ag at 2.85–3.43 Å, 5 Sm at 3.25–3.74 Å
Sn ×4; neighbours 6 Ag at 2.78–2.82 Å, 5 Sm at 3.28–3.88 Å
Sn ×4; neighbours 2 Ag at 2.72 Å, 1 Sn at 2.83 Å, 6 Sm at 3.20–3.33 Å
Volume 254.1 Å³ per formula unit, formation energy -0.630 eV/atom

### NdPt3Al2
Space group P6/mmm (No. 191), 6 atoms in the conventional cell
Cell: a = 5.538 Å, c = 3.936 Å
Nd ×1; neighbours 6 Al at 3.20 Å, 12 Pt at 3.40 Å, 2 Nd at 3.94 Å
Al ×2; neighbours 6 Pt at 2.54 Å, 3 Nd at 3.20 Å
Pt ×3; neighbours 4 Al at 2.54 Å, 4 Pt at 2.77 Å, 4 Nd at 3.40 Å
Volume 104.5 Å³ per formula unit, formation energy -1.104 eV/atom
Same arrangement of atoms: LaPt3Al2, PrNi3Al2, YbCu3Al2, LaRh3Ga2